Relaxed crystal structures (computed, ±0.7 kcal/mol per atom)

### Li6V3P8O29
Space group P1 (No. 1), 92 atoms in the conventional cell
Cell: a = 9.597 Å, b = 9.598 Å, c = 13.861 Å, α = 89.53 °, β = 89.49 °, γ = 60.06 °
Li: neighbours 3 to 4 O at 1.79–2.26 Å
V: neighbours 6 O at 1.75–2.05 Å
P: neighbours 4 O at 1.46–1.61 Å
O: neighbours 1 to 2 P at 1.46–1.61 Å, 0 to 2 Li at 1.79–2.26 Å, 0 to 1 V at 1.75–2.05 Å
Volume 553.1 Å³ per formula unit, formation energy -2687 kcal/mol

### Li3V2P3O12
Space group C2/c (No. 15), 80 atoms in the conventional cell
Cell: a = 14.109 Å, b = 8.800 Å, c = 8.460 Å, β = 123.81 °
Li ×8 at 0.1975 0.9629 0.6427; neighbours 5 O at 2.04–2.30 Å
Li ×4 at 0.2500 0.2500 0.5000; neighbours 6 O at 2.12–2.26 Å
V ×8 at 0.3896 0.7553 0.8533; neighbours 6 O at 1.90–2.02 Å
P ×8 at 0.3481 0.0938 0.9671; neighbours 4 O at 1.51–1.55 Å
P ×4 at 0.5000 0.5462 0.2500; neighbours 4 O at 1.52–1.54 Å
O ×8 at 0.0714 0.9491 0.2048; neighbours 1 P at 1.52 Å, 1 V at 2.02 Å, 1 Li at 2.25 Å
O ×8 at 0.2697 0.1717 0.7707; neighbours 1 P at 1.55 Å, 1 V at 2.02 Å, 2 Li at 2.09–2.26 Å
O ×8 at 0.3252 0.9228 0.9295; neighbours 1 P at 1.53 Å, 1 V at 2.02 Å, 2 Li at 2.10–2.12 Å
O ×8 at 0.3166 0.1335 0.1083; neighbours 1 P at 1.53 Å, 1 V at 1.98 Å, 1 Li at 2.04 Å
O ×8 at 0.4680 0.1438 0.0407; neighbours 1 P at 1.51 Å, 1 V at 1.90 Å
O ×8 at 0.4133 0.6455 0.0796; neighbours 1 P at 1.54 Å, 1 V at 2.00 Å, 2 Li at 2.21–2.30 Å
Volume 218.2 Å³ per formula unit, formation energy -1204 kcal/mol

### Li7V3P8O29
Space group Cc (No. 9), 188 atoms in the conventional cell
Cell: a = 16.641 Å, b = 9.714 Å, c = 13.683 Å, β = 92.57 °
Li ×4 at 0.4546 0.7866 0.9372; neighbours 4 O at 1.90–1.96 Å
Li ×4 at 0.3874 0.7138 0.4316; neighbours 4 O at 1.83–2.09 Å
Li ×4 at 0.3292 0.9996 0.6181; neighbours 4 O at 1.83–2.12 Å
Li ×4 at 0.1671 0.9255 0.9421; neighbours 4 O at 1.87–2.16 Å
Li ×4 at 0.6803 0.0147 0.3900; neighbours 4 O at 1.81–2.28 Å
Li ×4 at 0.5409 0.7698 0.5651; neighbours 4 O at 1.93–2.04 Å
Li ×4 at 0.5196 0.5642 0.0022; neighbours 4 O at 1.96–2.36 Å
V ×4 at 0.2822 0.2793 0.7478; neighbours 6 O at 1.76–1.99 Å
V ×4 at 0.7167 0.7233 0.2520; neighbours 6 O at 1.81–2.00 Å
V ×4 at 0.4980 0.9254 0.7510; neighbours 6 O at 1.96–2.04 Å
P ×4 at 0.4514 0.7790 0.1570; neighbours 4 O at 1.49–1.60 Å
P ×4 at 0.3781 0.7017 0.6477; neighbours 4 O at 1.47–1.58 Å
P ×4 at 0.3318 0.9977 0.8762; neighbours 4 O at 1.49–1.56 Å
P ×4 at 0.8527 0.9367 0.3354; neighbours 4 O at 1.48–1.59 Å
P ×4 at 0.1537 0.9396 0.1584; neighbours 4 O at 1.50–1.58 Å
P ×4 at 0.6145 0.6963 0.8446; neighbours 4 O at 1.48–1.59 Å
P ×4 at 0.6632 0.9957 0.6272; neighbours 4 O at 1.47–1.58 Å
P ×4 at 0.5483 0.7854 0.3443; neighbours 4 O at 1.49–1.59 Å
O ×4 at 0.5006 0.7531 0.4314; neighbours 1 P at 1.49 Å, 2 Li at 1.92 Å
O ×4 at 0.4564 0.7834 0.6606; neighbours 1 P at 1.53 Å, 1 V at 1.96 Å, 1 Li at 1.97 Å
O ×4 at 0.4162 0.6057 0.9087; neighbours 1 P at 1.48 Å, 2 Li at 1.90–2.14 Å
O ×4 at 0.3691 0.7137 0.1628; neighbours 1 P at 1.51 Å, 1 V at 1.90 Å
O ×4 at 0.4409 0.9341 0.1706; neighbours 1 P at 1.53 Å, 1 V at 1.97 Å, 1 Li at 2.07 Å
O ×4 at 0.4062 0.9201 0.8449; neighbours 1 P at 1.53 Å, 1 Li at 1.96 Å, 1 V at 2.04 Å
O ×4 at 0.3339 0.8539 0.3329; neighbours 1 P at 1.56 Å, 1 V at 1.92 Å, 1 Li at 2.09 Å
O ×4 at 0.3090 0.7997 0.6742; neighbours 1 P at 1.55 Å, 1 V at 1.92 Å, 1 Li at 2.12 Å
O ×4 at 0.3248 0.0021 0.9843; neighbours 1 P at 1.49 Å, 1 Li at 1.83 Å
O ×4 at 0.2380 0.8750 0.1706; neighbours 1 P at 1.54 Å, 1 V at 1.96 Å, 1 Li at 2.10 Å
O ×4 at 0.2550 0.9253 0.8307; neighbours 1 P at 1.56 Å, 1 V at 1.89 Å, 1 Li at 2.16 Å
O ×4 at 0.8832 0.9157 0.2278; neighbours 2 P at 1.58 Å
O ×4 at 0.3683 0.3626 0.0507; neighbours 1 P at 1.47 Å, 1 Li at 1.83 Å
O ×4 at 0.8351 0.9091 0.8400; neighbours 1 P at 1.53 Å, 1 Li at 1.91 Å, 1 V at 1.96 Å
O ×4 at 0.1597 0.9060 0.6666; neighbours 1 P at 1.51 Å, 1 V at 1.93 Å
O ×4 at 0.1150 0.9046 0.4261; neighbours 1 P at 1.48 Å, 2 Li at 1.87–1.96 Å
O ×4 at 0.7720 0.8595 0.3384; neighbours 1 P at 1.54 Å, 1 V at 1.97 Å, 1 Li at 2.28 Å
O ×4 at 0.7349 0.9112 0.6779; neighbours 1 P at 1.58 Å, 1 V at 1.76 Å
O ×4 at 0.6907 0.7828 0.8364; neighbours 1 P at 1.53 Å, 1 V at 1.99 Å, 1 Li at 2.11 Å
O ×4 at 0.1096 0.1053 0.5658; neighbours 1 P at 1.50 Å, 3 Li at 1.96–2.36 Å
O ×4 at 0.6017 0.6138 0.7444; neighbours 2 P at 1.58–1.59 Å
O ×4 at 0.6306 0.7158 0.3494; neighbours 1 P at 1.53 Å, 1 Li at 1.95 Å, 1 V at 2.00 Å
O ×4 at 0.6705 0.8621 0.1814; neighbours 1 P at 1.57 Å, 1 V at 1.81 Å
O ×4 at 0.6726 0.9927 0.0213; neighbours 1 P at 1.47 Å, 1 Li at 1.81 Å
O ×4 at 0.5877 0.9207 0.6550; neighbours 1 P at 1.52 Å, 1 V at 2.03 Å, 1 Li at 2.04 Å
O ×4 at 0.5421 0.7910 0.8464; neighbours 1 P at 1.52 Å, 1 Li at 1.96 Å, 1 V at 1.97 Å
O ×4 at 0.5028 0.7227 0.2500; neighbours 2 P at 1.59 Å
O ×4 at 0.4929 0.7383 0.0675; neighbours 1 P at 1.49 Å, 2 Li at 1.92–1.97 Å
O ×4 at 0.5613 0.9383 0.3271; neighbours 1 P at 1.52 Å, 1 V at 1.96 Å, 1 Li at 2.25 Å
Volume 552.4 Å³ per formula unit, formation energy -2787 kcal/mol

### Li3V3P8O29
Space group P1 (No. 1), 86 atoms in the conventional cell
Cell: a = 9.496 Å, b = 9.620 Å, c = 14.007 Å, α = 92.23 °, β = 92.39 °, γ = 119.51 °
Li: neighbours 3 to 4 O at 1.83–2.41 Å
V: neighbours 6 O at 1.72–2.04 Å
P: neighbours 4 O at 1.45–1.63 Å
O: neighbours 1 to 2 P at 1.45–1.63 Å, 0 to 2 Li at 1.83–2.41 Å, 0 to 1 V at 1.72–2.04 Å
Volume 555.0 Å³ per formula unit, formation energy -2328 kcal/mol

Relaxed crystal structures (±5 kJ/mol per atom)

Li2V2P2O11
Space group P2_12_12 (No. 18), 34 atoms in the conventional cell
Cell: a = 7.815 Å, b = 10.767 Å, c = 5.208 Å
Li ×4 at 0.9326 0.1683 0.3237; neighbours 4 O at 1.79–2.05 Å
V ×4 at 0.2007 0.0444 0.0141; neighbours 5 O at 1.57–1.94 Å
P ×4 at 0.0539 0.3111 0.8397; neighbours 4 O at 1.47–1.55 Å
O ×4 at 0.9977 0.2640 0.5878; neighbours 1 P at 1.47 Å, 1 Li at 1.79 Å
O ×4 at 0.2135 0.3964 0.8173; neighbours 1 P at 1.55 Å, 1 V at 1.94 Å, 1 Li at 1.99 Å
O ×4 at 0.9148 0.3866 0.9842; neighbours 1 P at 1.55 Å, 1 V at 1.83 Å
O ×4 at 0.1009 0.2065 0.0322; neighbours 1 P at 1.55 Å, 1 V at 1.91 Å, 1 Li at 2.05 Å
O ×4 at 0.1797 0.0049 0.7259; neighbours 1 V at 1.57 Å
O ×2 at 0.0000 0.0000 0.1776; neighbours 2 V at 1.85 Å, 2 Li at 2.04 Å
Volume 219.1 Å³ per formula unit, formation energy -4015 kJ/mol

---

Ca3Y
Space group Fm-3m (No. 225), 16 atoms in the conventional cell
Cell: a = 8.543 Å
Ca ×8 at 0.2500 0.2500 0.2500; neighbours 10 Ca at 3.70–4.27 Å, 4 Y at 3.70 Å
Ca ×4 at 0.5000 0.0000 0.0000; neighbours 8 Ca at 3.70 Å, 6 Y at 4.27 Å
Y ×4 at 0.0000 0.5000 0.5000; neighbours 14 Ca at 3.70–4.27 Å
Volume 155.9 Å³ per formula unit, formation energy 56 kJ/mol
Same arrangement of atoms: Sr3Mo, Ag3Ge, Cs3Ac, Yb3Re

---

NaPr9Ge6O26
Space group P3 (No. 143), 42 atoms in the conventional cell
Cell: a = 9.708 Å, c = 7.138 Å
Na ×1 at 0.3333 0.6667 0.5108; neighbours 6 O at 2.41–2.53 Å
Pr ×1 at 0.0000 0.0000 0.0013; neighbours 9 O at 2.39–2.80 Å
Pr ×1 at 0.0000 0.0000 0.5003; neighbours 9 O at 2.40–2.78 Å
Pr ×1 at 0.3333 0.6667 0.0034; neighbours 9 O at 2.43–2.76 Å
Pr ×3 at 0.4338 0.3415 0.7506; neighbours 7 O at 2.30–2.64 Å
Pr ×3 at 0.8946 0.3227 0.2531; neighbours 8 O at 2.28–3.14 Å
Ge ×3 at 0.2687 0.9593 0.7516; neighbours 4 O at 1.71–1.76 Å
Ge ×3 at 0.0706 0.7055 0.2541; neighbours 4 O at 1.73–1.75 Å
O ×3 at 0.3642 0.8513 0.7544; neighbours 1 Ge at 1.71 Å, 1 Na at 2.41 Å, 2 Pr at 2.43–2.64 Å
O ×3 at 0.9877 0.8293 0.2498; neighbours 1 Ge at 1.75 Å, 3 Pr at 2.39–2.79 Å
O ×1 at 0.6667 0.3333 0.7424; neighbours 3 Pr at 2.30 Å
O ×1 at 0.6667 0.3333 0.2178; neighbours 3 Pr at 2.28 Å
O ×3 at 0.3163 0.0848 0.5573; neighbours 1 Ge at 1.75 Å, 3 Pr at 2.39–2.78 Å
O ×3 at 0.0193 0.5853 0.0537; neighbours 1 Ge at 1.75 Å, 3 Pr at 2.38–2.76 Å
O ×3 at 0.9707 0.5658 0.4306; neighbours 1 Ge at 1.75 Å, 3 Pr at 2.37–3.14 Å
O ×3 at 0.3191 0.0881 0.9453; neighbours 1 Ge at 1.76 Å, 3 Pr at 2.41–2.80 Å
O ×3 at 0.0598 0.8570 0.7509; neighbours 1 Ge at 1.76 Å, 3 Pr at 2.45–2.50 Å
O ×3 at 0.2763 0.8132 0.2564; neighbours 1 Ge at 1.73 Å, 2 Pr at 2.46–2.53 Å, 1 Na at 2.53 Å
Volume 582.6 Å³ per formula unit, formation energy -12376 kJ/mol

---

MnFeBiO5
Space group Pbam (No. 55), 32 atoms in the conventional cell
Cell: a = 7.336 Å, b = 8.503 Å, c = 5.929 Å
Mn ×4 at 0.8933 0.6439 0.5000; neighbours 5 O at 1.77–1.89 Å
Fe ×4 at 0.5000 0.5000 0.7443; neighbours 6 O at 1.99–2.01 Å
Bi ×4 at 0.8397 0.3271 0.0000; neighbours 8 O at 2.25–2.78 Å
O ×4 at 0.6605 0.5882 0.5000; neighbours 1 Mn at 1.77 Å, 2 Fe at 2.01 Å
O ×4 at 0.1667 0.9465 0.0000; neighbours 2 Fe at 2.00 Å, 2 Bi at 2.31–2.33 Å
O ×8 at 0.8778 0.7914 0.2615; neighbours 1 Mn at 1.89 Å, 1 Fe at 1.99 Å, 2 Bi at 2.25–2.78 Å
O ×4 at 0.0000 0.5000 0.7008; neighbours 2 Mn at 1.88 Å, 2 Bi at 2.59 Å
Volume 92.5 Å³ per formula unit, formation energy -1203 kJ/mol

---

RbErO3
Space group Pm-3m (No. 221), 5 atoms in the conventional cell
Cell: a = 4.406 Å
Rb ×1 at 0.5000 0.5000 0.5000; neighbours 12 O at 3.12 Å
Er ×1 at 0.0000 0.0000 0.0000; neighbours 6 O at 2.20 Å
O ×3 at 0.0000 0.0000 0.5000; neighbours 2 Er at 2.20 Å, 4 Rb at 3.12 Å
Volume 85.5 Å³ per formula unit, formation energy -981 kJ/mol
Same arrangement of atoms: AgFeO3, CsInBr3, CsFeF3, RbCdN3

---

AgSnS2
Space group P4/mmm (No. 123), 4 atoms in the conventional cell
Cell: a = 3.881 Å, c = 5.304 Å
Ag ×1 at 0.0000 0.0000 0.0000; neighbours 6 S at 2.65–2.74 Å
Sn ×1 at 0.5000 0.5000 0.5000; neighbours 6 S at 2.65–2.74 Å
S ×1 at 0.0000 0.0000 0.5000; neighbours 2 Ag at 2.65 Å, 4 Sn at 2.74 Å
S ×1 at 0.5000 0.5000 0.0000; neighbours 2 Sn at 2.65 Å, 4 Ag at 2.74 Å
Volume 79.9 Å³ per formula unit, formation energy -107 kJ/mol
Same arrangement of atoms: NaPrS2, KNaH2, AgHoSe2, MgCdS2

Li3V3P4O16 polymorphs (±4 kcal/mol)

1) P1, 295.4 Å³ per formula unit, energy above the lowest 0.0 kcal/mol
   Li: 5 O at 1.81–2.27 Å
   V: 5 to 6 O at 1.88–2.20 Å
   P: 4 O at 1.47–1.60 Å
   O: 1 P at 1.47–1.60 Å, 0 to 2 Li at 1.81–2.27 Å, 0 to 2 V at 1.88–2.20 Å
2) P-1, 274.9 Å³ per formula unit, energy above the lowest 19.2 kcal/mol
   Li: 4 O at 1.88–2.27 Å
   V: 6 O at 1.91–2.20 Å
   P: 4 O at 1.48–1.59 Å
   O: 1 P at 1.48–1.59 Å, 0 to 2 V at 1.91–2.20 Å, 0 to 3 Li at 1.88–2.27 Å
3) P1, 314.2 Å³ per formula unit, energy above the lowest 37.9 kcal/mol
   Li: 4 to 6 O at 1.87–2.48 Å
   V: 5 O at 1.86–2.14 Å
   P: 4 O at 1.48–1.63 Å
   O: 1 P at 1.48–1.63 Å, 0 to 2 V at 1.86–2.14 Å, 0 to 2 Li at 1.87–2.48 Å
4) P2_1/c, 271.5 Å³ per formula unit, energy above the lowest 7.0 kcal/mol
   Li: 4 to 5 O at 1.97–2.14 Å
   V: 6 O at 1.90–2.43 Å
   P: 4 O at 1.51–1.56 Å
   O: 1 P at 1.51–1.56 Å, 1 to 2 V at 1.90–2.43 Å, 0 to 2 Li at 1.97–2.14 Å

Relaxed crystal structure (±0.7 kcal/mol per atom)

### Li3V3P8O29
Space group C2 (No. 5), 172 atoms in the conventional cell
Cell: a = 16.319 Å, b = 9.588 Å, c = 14.209 Å, β = 94.83 °
Li ×4 at 0.4793 0.4287 0.2486
Li ×4 at 0.3813 0.7381 0.6905
Li ×4 at 0.4502 0.7623 0.2014
V ×2 at 0.5000 0.0940 0.5000
V ×2 at 0.5000 0.9219 0.0000
V ×4 at 0.7182 0.2551 0.9957
V ×4 at 0.2776 0.7464 0.4761
P ×4 at 0.1379 0.0409 0.9276
P ×4 at 0.1324 0.9695 0.4239
P ×4 at 0.3742 0.3179 0.3980
P ×4 at 0.3442 0.0046 0.6114
P ×4 at 0.3389 0.9646 0.1127
P ×4 at 0.4538 0.2150 0.9077
P ×4 at 0.3840 0.6895 0.8956
P ×4 at 0.4542 0.7917 0.4076
O ×4 at 0.6259 0.6310 0.1998
O ×4 at 0.1632 0.1192 0.4260
O ×4 at 0.6240 0.3703 0.6980
O ×4 at 0.1545 0.8822 0.9268
O ×4 at 0.2208 0.1156 0.9343
O ×4 at 0.2653 0.0937 0.5866
O ×4 at 0.2975 0.2429 0.4269
O ×4 at 0.9350 0.9378 0.6467
O ×4 at 0.3623 0.2161 0.9290
O ×4 at 0.2565 0.8907 0.0748
O ×4 at 0.2098 0.8680 0.4158
O ×4 at 0.3259 0.1192 0.0971
O ×4 at 0.3537 0.9467 0.7074
O ×4 at 0.3696 0.9131 0.2067
O ×4 at 0.4144 0.0942 0.5790
O ×4 at 0.3072 0.7695 0.9247
O ×4 at 0.3363 0.8806 0.5396
O ×4 at 0.4475 0.2158 0.4243
O ×2 at 0.5000 0.2823 0.0000
O ×4 at 0.5285 0.2922 0.1761
O ×4 at 0.4786 0.0599 0.9102
O ×4 at 0.3994 0.9120 0.0395
O ×4 at 0.4500 0.9477 0.4250
O ×4 at 0.3651 0.7327 0.4023
O ×4 at 0.1089 0.9412 0.5281
O ×4 at 0.4213 0.5817 0.1518
O ×4 at 0.4609 0.7848 0.9091
O ×4 at 0.5017 0.7485 0.6742
O ×2 at 0.5000 0.7232 0.5000
O ×4 at 0.1009 0.0697 0.0267
Volume 553.8 Å³ per formula unit, formation energy -2334 kcal/mol

Li2V2P3O12 polymorphs (±7 meV/atom)

1) P1, 216.9 Å³ per formula unit, relative energy 3 meV/atom
   Li: 4 O at 1.86–2.07 Å
   V: 6 O at 1.79–2.04 Å
   P: 4 O at 1.49–1.56 Å
   O: 1 P at 1.49–1.56 Å, 1 V at 1.79–2.04 Å, 0 to 1 Li at 1.86–2.07 Å
2) P2_1/c, 212.7 Å³ per formula unit, relative energy 7 meV/atom
   Li: 4 O at 1.90–2.05 Å
   V: 6 O at 1.87–2.06 Å
   P: 4 O at 1.50–1.55 Å
   O: 1 P at 1.50–1.55 Å, 1 V at 1.87–2.06 Å, 0 to 2 Li at 1.90–2.05 Å
3) P-1, 217.7 Å³ per formula unit, relative energy 19 meV/atom
   Li: 4 to 5 O at 1.94–2.21 Å
   V: 6 O at 1.86–2.03 Å
   P: 4 O at 1.49–1.55 Å
   O: 1 P at 1.49–1.55 Å, 1 V at 1.86–2.03 Å, 0 to 1 Li at 1.94–2.21 Å
4) P2_1/c, 215.3 Å³ per formula unit, relative energy 0 meV/atom
   Li: 4 O at 1.88–1.98 Å
   V: 6 O at 1.79–2.03 Å
   P: 4 O at 1.50–1.56 Å
   O: 1 P at 1.50–1.56 Å, 1 V at 1.79–2.03 Å, 0 to 1 Li at 1.88–1.98 Å

Li3V4P6O24 polymorphs

a) P1, 408.6 Å³ per formula unit, energy above the lowest 37 meV/atom
   Li: 4 to 6 O at 1.89–2.47 Å
   V: 6 O at 1.75–2.22 Å
   P: 4 O at 1.47–1.59 Å
   O: 1 P at 1.47–1.59 Å, 0 to 2 V at 1.75–2.22 Å, 0 to 2 Li at 1.89–2.47 Å

b) P1, 427.1 Å³ per formula unit, energy above the lowest 0 meV/atom
   Li: 4 to 6 O at 1.95–2.44 Å
   V: 6 O at 1.81–2.03 Å
   P: 4 O at 1.50–1.56 Å
   O: 1 P at 1.50–1.56 Å, 0 to 1 Li at 1.95–2.44 Å, 1 V at 1.81–2.03 Å

c) P1, 415.4 Å³ per formula unit, energy above the lowest 0 meV/atom
   Li: 4 to 5 O at 1.90–2.44 Å
   V: 6 O at 1.73–2.10 Å
   P: 4 O at 1.50–1.60 Å
   O: 1 P at 1.50–1.60 Å, 1 V at 1.73–2.10 Å, 0 to 2 Li at 1.90–2.44 Å

d) P1, 424.7 Å³ per formula unit, energy above the lowest 2 meV/atom
   Li: 6 O at 2.04–2.47 Å
   V: 6 O at 1.78–2.05 Å
   P: 4 O at 1.49–1.57 Å
   O: 1 P at 1.49–1.57 Å, 1 V at 1.78–2.05 Å, 0 to 2 Li at 2.04–2.47 Å